## Crystal structures (calculated, ±0.05 eV/atom)

Zr2Cu3Sb
Space group Pmmm (No. 47), 6 atoms in the conventional cell
Cell: a = 3.239 Å, b = 3.557 Å, c = 9.015 Å
Zr ×2; neighbours 8 Cu at 2.82–2.86 Å, 1 Sb at 2.95 Å, 5 Zr at 3.11–3.56 Å
Cu ×2; neighbours 4 Zr at 2.82 Å, 4 Sb at 2.83 Å, 4 Cu at 2.97–3.24 Å
Cu ×1; neighbours 8 Zr at 2.86 Å, 4 Cu at 3.02–3.24 Å
Sb ×1; neighbours 8 Cu at 2.83 Å, 2 Zr at 2.95 Å, 2 Sb at 3.24 Å
Volume 103.9 Å³ per formula unit, formation energy −0.088 eV/atom

ScCu2
Space group I4/mmm (No. 139), 6 atoms in the conventional cell
Cell: a = 3.274 Å, c = 8.372 Å
Sc ×2; neighbours 10 Cu at 2.73 Å, 4 Sc at 3.27 Å
Cu ×4; neighbours 9 Cu at 2.64–3.27 Å, 5 Sc at 2.73 Å
Volume 44.9 Å³ per formula unit, formation energy −0.235 eV/atom

ScCu
Space group Pm-3m (No. 221), 2 atoms in the conventional cell
Cell: a = 3.245 Å
Sc ×1; neighbours 8 Cu at 2.81 Å, 6 Sc at 3.24 Å
Cu ×1; neighbours 8 Sc at 2.81 Å, 6 Cu at 3.24 Å
Volume 34.2 Å³ per formula unit, formation energy −0.244 eV/atom

CuScSe2
Space group P3m1 (No. 156), 4 atoms in the conventional cell
Cell: a = 3.889 Å, c = 6.345 Å
Sc ×1; neighbours 6 Se at 2.66–2.76 Å
Cu ×1; neighbours 4 Se at 2.38–2.44 Å
Se ×1; neighbours 1 Cu at 2.38 Å, 3 Sc at 2.66 Å
Se ×1; neighbours 3 Cu at 2.44 Å, 3 Sc at 2.76 Å
Volume 83.1 Å³ per formula unit, formation energy −1.328 eV/atom